# Crystal structures (calculated, machine-learned potential, ±0.03 eV/atom)

Ca2MoWO6
Space group P2_1/c (No. 14), 20 atoms in the conventional cell
Cell: a = 5.424 Å, b = 5.603 Å, c = 9.468 Å, β = 124.82 °
Ca ×4 at 0.7631 0.5526 0.7509
Mo ×2 at 0.0000 0.5000 0.5000
W ×2 at 0.5000 0.5000 0.0000
O ×4 at 0.2575 0.7876 0.9520
O ×4 at 0.8366 0.6980 0.0442
O ×4 at 0.6544 0.9731 0.7434
Volume 118.1 Å³ per formula unit, formation energy -2.592 eV/atom

CaY5Mo2O12
Space group P1 (No. 1), 20 atoms in the conventional cell
Cell: a = 5.762 Å, b = 6.828 Å, c = 7.590 Å, α = 105.28 °, β = 90.28 °, γ = 114.67 °
Ca ×1 at 0.3247 0.6644 0.1533
Y ×1 at 0.5151 0.0154 0.5159
Y ×1 at 0.8002 0.6096 0.1638
Y ×1 at 0.1773 0.3447 0.8032
Y ×1 at 0.1800 0.3487 0.3626
Y ×1 at 0.8177 0.6216 0.6437
Mo ×1 at 0.7135 0.0078 0.9986
Mo ×1 at 0.2847 0.0050 0.0013
O ×1 at 0.9907 0.9896 0.1778
O ×1 at 0.9912 0.9915 0.8106
O ×1 at 0.5082 0.0103 0.7984
O ×1 at 0.5153 0.0318 0.2241
O ×1 at 0.9088 0.3073 0.5735
O ×1 at 0.5891 0.6882 0.4136
O ×1 at 0.1021 0.6883 0.4145
O ×1 at 0.0754 0.6545 0.9148
O ×1 at 0.3967 0.3441 0.0883
O ×1 at 0.9328 0.3369 0.0923
O ×1 at 0.5805 0.6674 0.9232
O ×1 at 0.4119 0.3117 0.5783
Volume 259.5 Å³ per formula unit, formation energy -3.223 eV/atom

Ca2YMoO5
Space group Ima2 (No. 46), 36 atoms in the conventional cell
Cell: a = 15.303 Å, b = 5.873 Å, c = 5.624 Å
Ca ×8 at 0.3974 0.4725 0.5188
Y ×4 at 0.2500 0.9514 0.5501
Mo ×4 at 0.5000 0.5000 0.9860
O ×4 at 0.2500 0.9029 0.9378
O ×8 at 0.3667 0.3976 0.9367
O ×8 at 0.0287 0.7420 0.2434
Volume 126.4 Å³ per formula unit, formation energy -2.860 eV/atom

* * *

# Crystal structures (±0.05 eV/atom)

CaY5Mo2O12
Space group P1 (No. 1), 20 atoms in the conventional cell
Cell: a = 5.741 Å, b = 6.942 Å, c = 7.549 Å, α = 73.55 °, β = 89.88 °, γ = 65.81 °
Ca ×1 at 0.3320 0.3239 0.6760; neighbours 7 O at 2.16–2.58 Å
Y ×1 at 0.5258 0.9630 0.4986; neighbours 6 O at 2.15–2.57 Å
Y ×1 at 0.8168 0.3728 0.1730; neighbours 7 O at 2.27–2.59 Å
Y ×1 at 0.1741 0.6573 0.8473; neighbours 7 O at 2.19–2.48 Å
Y ×1 at 0.1843 0.6380 0.3263; neighbours 7 O at 2.24–2.44 Å
Y ×1 at 0.8007 0.3952 0.6431; neighbours 7 O at 2.27–2.40 Å
Mo ×1 at 0.2836 0.0026 0.0021; neighbours 6 O at 2.00–2.16 Å, 1 Mo at 2.44 Å
Mo ×1 at 0.7086 0.0024 0.0054; neighbours 6 O at 1.92–2.14 Å, 1 Mo at 2.44 Å
O ×1 at 0.9922 0.0098 0.1843; neighbours 2 Mo at 2.14 Å, 2 Y at 2.27 Å
O ×1 at 0.9901 0.0119 0.8215; neighbours 2 Mo at 2.14 Å, 2 Y at 2.19–2.38 Å
O ×1 at 0.5172 0.9667 0.7937; neighbours 2 Mo at 2.07 Å, 1 Ca at 2.16 Å, 1 Y at 2.24 Å
O ×1 at 0.4989 0.0118 0.2039; neighbours 2 Mo at 1.92–2.00 Å, 1 Y at 2.15 Å
O ×1 at 0.4024 0.6819 0.5710; neighbours 4 Y at 2.27–2.46 Å, 1 Ca at 2.58 Å
O ×1 at 0.0983 0.3120 0.4335; neighbours 1 Ca at 2.31 Å, 4 Y at 2.34–2.57 Å
O ×1 at 0.5907 0.3068 0.4396; neighbours 4 Y at 2.31–2.48 Å, 1 Ca at 2.32 Å
O ×1 at 0.5792 0.3364 0.9010; neighbours 1 Mo at 2.03 Å, 1 Ca at 2.26 Å, 3 Y at 2.35–2.59 Å
O ×1 at 0.9186 0.6722 0.0850; neighbours 1 Mo at 2.01 Å, 3 Y at 2.27–2.31 Å
O ×1 at 0.4141 0.6607 0.0873; neighbours 1 Mo at 2.07 Å, 3 Y at 2.24–2.29 Å
O ×1 at 0.0762 0.3454 0.9065; neighbours 1 Mo at 2.08 Å, 1 Ca at 2.27 Å, 3 Y at 2.38–2.51 Å
O ×1 at 0.9191 0.6810 0.5705; neighbours 4 Y at 2.24–2.48 Å, 1 Ca at 2.54 Å
Volume 261.0 Å³ per formula unit, formation energy -3.196 eV/atom

CaMo6S8
Space group R-3 (No. 148), 45 atoms in the conventional cell
Cell: a = 9.107 Å, c = 11.355 Å
Ca ×3 at 0.3333 0.6667 0.6667; neighbours 8 S at 2.72–3.04 Å
Mo ×18 at 0.4907 0.1745 0.7346; neighbours 5 S at 2.39–2.56 Å, 4 Mo at 2.65–2.71 Å
S ×6 at 0.6667 0.3333 0.5727; neighbours 3 Mo at 2.39 Å, 1 Ca at 2.72 Å
S ×18 at 0.9974 0.6240 0.7505; neighbours 4 Mo at 2.44–2.56 Å, 1 Ca at 3.04 Å
Volume 271.9 Å³ per formula unit, formation energy -0.988 eV/atom
Same arrangement of atoms: EuMo6S8, HoMo6Se8, CeMo6S8, NpMo6Se8

CaMo6S8
Space group P-1 (No. 2), 15 atoms in the conventional cell
Cell: a = 6.461 Å, b = 6.489 Å, c = 6.491 Å, α = 89.48 °, β = 89.42 °, γ = 89.08 °
Ca ×1 at 0.0000 0.0000 0.0000; neighbours 8 S at 2.72–3.05 Å
Mo ×2 at 0.4397 0.5820 0.7752; neighbours 5 S at 2.39–2.56 Å, 4 Mo at 2.64–2.72 Å
Mo ×2 at 0.7732 0.4400 0.5808; neighbours 5 S at 2.40–2.56 Å, 4 Mo at 2.64–2.71 Å
Mo ×2 at 0.5819 0.7753 0.4399; neighbours 5 S at 2.39–2.56 Å, 4 Mo at 2.65–2.72 Å
S ×2 at 0.6225 0.2526 0.8728; neighbours 4 Mo at 2.44–2.56 Å, 1 Ca at 3.03 Å
S ×2 at 0.7593 0.7621 0.7604; neighbours 3 Mo at 2.39–2.40 Å, 1 Ca at 2.72 Å
S ×2 at 0.2523 0.8742 0.6236; neighbours 4 Mo at 2.44–2.56 Å, 1 Ca at 3.03 Å
S ×2 at 0.8734 0.6219 0.2516; neighbours 4 Mo at 2.44–2.56 Å, 1 Ca at 3.05 Å
Volume 272.1 Å³ per formula unit, formation energy -0.988 eV/atom

Ca3N2
Space group P6_3/mmc (No. 194), 10 atoms in the conventional cell
Cell: a = 3.884 Å, c = 12.995 Å
Ca ×2 at 0.0000 0.0000 0.7500; neighbours 3 N at 2.24 Å
Ca ×4 at 0.6667 0.3333 0.9133; neighbours 6 N at 2.51–3.09 Å
N ×2 at 0.6667 0.3333 0.2500; neighbours 9 Ca at 2.24–3.09 Å
N ×2 at 0.0000 0.0000 0.0000; neighbours 6 Ca at 2.51 Å
Volume 84.9 Å³ per formula unit, formation energy -0.651 eV/atom

Ca3N2
Space group R-3c (No. 167), 30 atoms in the conventional cell
Cell: a = 6.173 Å, c = 16.551 Å
Ca ×18 at 0.6667 0.0332 0.0833; neighbours 4 N at 2.41–2.53 Å
N ×12 at 0.6667 0.3333 0.1870; neighbours 6 Ca at 2.41–2.53 Å
Volume 91.0 Å³ per formula unit, formation energy -0.830 eV/atom
Same arrangement of atoms: In2O3, In2S3, Ho2S3, Co2S3

CaN2
Space group I4/mmm (No. 139), 6 atoms in the conventional cell
Cell: a = 3.562 Å, c = 5.946 Å
Ca ×2 at 0.0000 0.0000 0.0000; neighbours 10 N at 2.35–2.60 Å
N ×4 at 0.5000 0.5000 0.1055; neighbours 1 N at 1.25 Å, 5 Ca at 2.35–2.60 Å
Volume 37.7 Å³ per formula unit, formation energy -0.412 eV/atom

CaN
Space group Fm-3m (No. 225), 8 atoms in the conventional cell
Cell: a = 5.004 Å
Ca ×4 at 0.0000 0.0000 0.5000; neighbours 6 N at 2.50 Å
N ×4 at 0.5000 0.0000 0.5000; neighbours 6 Ca at 2.50 Å
Volume 31.3 Å³ per formula unit, formation energy -0.258 eV/atom
Same arrangement of atoms: PuSe, CsH, RhH, SnSe

Ca11N8
Space group Pm (No. 6), 38 atoms in the conventional cell
Cell: a = 13.607 Å, b = 3.601 Å, c = 13.608 Å, β = 90.14 °
Ca ×1 at 0.1231 0.0000 0.6165; neighbours 4 N at 2.33–2.85 Å
Ca ×1 at 0.6827 0.0000 0.6822; neighbours 6 N at 2.54–3.02 Å
Ca ×1 at 0.7889 0.0000 0.9632; neighbours 5 N at 2.35–2.78 Å
Ca ×1 at 0.2074 0.0000 0.0358; neighbours 5 N at 2.37–2.63 Å
Ca ×1 at 0.1692 0.5000 0.8285; neighbours 4 N at 2.45–2.53 Å
Ca ×1 at 0.6175 0.5000 0.8864; neighbours 4 N at 2.32–2.81 Å
Ca ×1 at 0.3796 0.5000 0.1153; neighbours 4 N at 2.33–2.93 Å
Ca ×1 at 0.8770 0.0000 0.3815; neighbours 4 N at 2.33–2.79 Å
Ca ×1 at 0.4663 0.5000 0.7098; neighbours 5 N at 2.35–2.69 Å
Ca ×1 at 0.5377 0.5000 0.2923; neighbours 5 N at 2.36–2.69 Å
Ca ×1 at 0.3316 0.0000 0.3309; neighbours 4 N at 2.46–2.52 Å
Ca ×1 at 0.9623 0.0000 0.7894; neighbours 5 N at 2.35–2.77 Å
Ca ×1 at 0.7103 0.5000 0.4659; neighbours 5 N at 2.35–2.72 Å
Ca ×1 at 0.1160 0.5000 0.3794; neighbours 4 N at 2.33–2.92 Å
Ca ×1 at 0.8869 0.5000 0.6174; neighbours 4 N at 2.32–2.81 Å
Ca ×1 at 0.5031 0.0000 0.5041; neighbours 4 N at 2.43 Å
Ca ×1 at 0.6161 0.0000 0.1223; neighbours 4 N at 2.33–2.82 Å
Ca ×1 at 0.0349 0.0000 0.2082; neighbours 5 N at 2.37–2.64 Å
Ca ×1 at 0.3809 0.0000 0.8764; neighbours 4 N at 2.33–2.81 Å
Ca ×1 at 0.2931 0.5000 0.5371; neighbours 5 N at 2.36–2.66 Å
Ca ×1 at 0.0010 0.5000 0.0028; neighbours 4 N at 2.44 Å
Ca ×1 at 0.8256 0.5000 0.1721; neighbours 4 N at 2.46–2.55 Å
N ×1 at 0.4189 0.5000 0.4180; neighbours 6 Ca at 2.36–2.46 Å
N ×1 at 0.1721 0.5000 0.1724; neighbours 6 Ca at 2.63–2.93 Å
N ×1 at 0.6914 0.5000 0.0448; neighbours 6 Ca at 2.33–2.51 Å
N ×1 at 0.9555 0.5000 0.3072; neighbours 6 Ca at 2.33–2.55 Å
N ×1 at 0.3232 0.0000 0.6777; neighbours 6 Ca at 2.66–2.85 Å
N ×1 at 0.9123 0.0000 0.0843; neighbours 6 Ca at 2.35–2.46 Å
N ×1 at 0.5429 0.0000 0.8096; neighbours 6 Ca at 2.32–2.58 Å
N ×1 at 0.6819 0.0000 0.3188; neighbours 6 Ca at 2.69–2.82 Å
N ×1 at 0.5895 0.5000 0.5889; neighbours 6 Ca at 2.35–2.54 Å
N ×1 at 0.0825 0.0000 0.9140; neighbours 6 Ca at 2.35–2.45 Å
N ×1 at 0.8097 0.0000 0.5430; neighbours 6 Ca at 2.32–2.57 Å
N ×1 at 0.1941 0.0000 0.4548; neighbours 6 Ca at 2.33–2.52 Å
N ×1 at 0.8084 0.5000 0.8083; neighbours 8 Ca at 2.77–3.02 Å
N ×1 at 0.4548 0.0000 0.1936; neighbours 6 Ca at 2.33–2.51 Å
N ×1 at 0.3062 0.5000 0.9551; neighbours 6 Ca at 2.33–2.53 Å
N ×1 at 0.0454 0.5000 0.6920; neighbours 6 Ca at 2.33–2.51 Å
Volume 333.4 Å³ per formula unit, formation energy -0.627 eV/atom